# Mixtures of solids and their lowest-energy products at 0 K (computed, from a machine-learned potential)

PaCl5 + PtCl2: no products of lower energy found

RbI + KI: no products of lower energy found

KBr + GaBr3 ⟶ KGaBr4
Formation energies (eV): KBr -4.01; GaBr3 -3.87; KGaBr4 -8.38.
ΔE = 1×(-8.38) − 1×(-4.01) − 1×(-3.87) = -0.50 ± 0.04 eV

US3 + Ac2S3: no products of lower energy found

Dy2O3 + Np: no products of lower energy found

HgO + Ga2O3: no products of lower energy found


Y2S3 + FeS: no products of lower energy found
Tl2O + Ac2O3: no products of lower energy found
Cr2Se3 + PtSe2: no products of lower energy found
12 SbF5 + 15 Ti = 7 Sb + 5 SbF3 + 15 TiF3   -9293 ± 80 kJ/mol


ZnS + BeS: no products of lower energy found

SbI3 + Tm ⟶ Sb + TmI3
Formation energies (eV): SbI3 -1.31; Tm 0.00; Sb 0.00; TmI3 -5.93.
ΔE = 1×(0.00) + 1×(-5.93) − 1×(-1.31) − 1×(0.00) = -4.62 ± 0.1 eV

NaCl + KCl: no products of lower energy found